Crystal structures (calculated, ±5 kJ/mol per atom)

Li4ZnP2O8
Space group P2_1/c (No. 14), 60 atoms in the conventional cell
Cell: a = 8.060 Å, b = 10.213 Å, c = 8.034 Å, β = 104.66 °
Li ×4; neighbours 4 O at 1.91–1.95 Å
Li ×4; neighbours 4 O at 1.93–2.01 Å
Li ×4; neighbours 4 O at 1.93–2.02 Å
Li ×4; neighbours 4 O at 1.95–2.03 Å
Zn ×4; neighbours 4 O at 1.94 Å
P ×4; neighbours 4 O at 1.53 Å
P ×4; neighbours 4 O at 1.53–1.55 Å
O ×4; neighbours 1 P at 1.55 Å, 1 Li at 1.93 Å, 1 Zn at 1.94 Å
O ×4; neighbours 1 P at 1.54 Å, 1 Li at 1.94 Å, 1 Zn at 1.95 Å
O ×4; neighbours 1 P at 1.53 Å, 3 Li at 1.93–2.03 Å
O ×4; neighbours 1 P at 1.53 Å, 3 Li at 1.92–1.95 Å
O ×4; neighbours 1 P at 1.53 Å, 3 Li at 1.95–2.02 Å
O ×4; neighbours 1 P at 1.54 Å, 1 Zn at 1.95 Å, 1 Li at 1.97 Å
O ×4; neighbours 1 P at 1.54 Å, 3 Li at 1.95–2.01 Å
O ×4; neighbours 1 P at 1.54 Å, 1 Li at 1.91 Å, 1 Zn at 1.95 Å
Volume 160.0 Å³ per formula unit, formation energy -3768 kJ/mol

OsAl
Space group Pm-3m (No. 221), 2 atoms in the conventional cell
Cell: a = 2.994 Å
Al ×1; neighbours 8 Os at 2.59 Å, 6 Al at 2.99 Å
Os ×1; neighbours 8 Al at 2.59 Å, 6 Os at 2.99 Å
Volume 26.8 Å³ per formula unit, formation energy -66 kJ/mol
Same arrangement of atoms: PdIn, VCo, TiCu, PuRu

MnCrO4
Space group P2_1/c (No. 14), 24 atoms in the conventional cell
Cell: a = 5.481 Å, b = 8.253 Å, c = 8.138 Å, β = 125.35 °
Mn ×4; neighbours 6 O at 2.09–2.23 Å
Cr ×4; neighbours 4 O at 1.63–1.69 Å
O ×4; neighbours 1 Cr at 1.63 Å, 1 Mn at 2.14 Å
O ×4; neighbours 1 Cr at 1.68 Å, 2 Mn at 2.11–2.23 Å
O ×4; neighbours 1 Cr at 1.69 Å, 2 Mn at 2.09–2.21 Å
O ×4; neighbours 1 Cr at 1.63 Å, 1 Mn at 2.11 Å
Volume 75.1 Å³ per formula unit, formation energy -1075 kJ/mol